Crystal structures (calculated, ±0.05 eV per atom)

### Pb3Re2N4
Space group Pnna (No. 52), 36 atoms in the conventional cell
Cell: a = 7.642 Å, b = 8.737 Å, c = 10.407 Å
Re ×4; neighbours 4 N at 1.91–2.05 Å, 2 Re at 2.58 Å
Re ×4; neighbours 4 N at 1.86–1.97 Å, 2 Re at 2.58 Å
Pb ×8; neighbours 3 N at 2.36–3.03 Å
Pb ×4; neighbours 2 N at 2.62 Å
N ×8; neighbours 2 Re at 1.86–2.05 Å, 2 Pb at 2.36–3.03 Å
N ×8; neighbours 2 Re at 1.91–1.97 Å, 2 Pb at 2.49–2.62 Å
Volume 173.7 Å³ per formula unit, formation energy 5.02 eV per formula unit

### Na3Ca3HfPS5O24
Space group P1 (No. 1), 111 atoms in the conventional cell
Cell: a = 8.889 Å, b = 8.954 Å, c = 22.695 Å, α = 89.67 °, β = 89.37 °, γ = 60.66 °
Na: neighbours 6 to 8 O at 2.26–3.00 Å
Ca: neighbours 6 to 7 O at 2.16–2.64 Å
Hf: neighbours 6 O at 1.95–2.15 Å
P: neighbours 4 O at 1.49–1.60 Å
S: neighbours 4 O at 1.44–1.52 Å
O: neighbours 0 to 1 S at 1.44–1.52 Å, 0 to 2 Ca at 2.16–2.64 Å, 0 to 2 Na at 2.26–3.00 Å, 0 to 1 P at 1.49–1.60 Å, 0 to 1 Hf at 1.95–2.15 Å
Volume 524.9 Å³ per formula unit, formation energy -89.33 eV per formula unit